Crystal structures (computed, from a machine-learned potential, ±0.7 kcal/mol per atom)

### MoN2Br4
Space group P1 (No. 1), 14 atoms in the conventional cell
Cell: a = 6.912 Å, b = 7.707 Å, c = 8.289 Å, α = 77.32 °, β = 84.62 °, γ = 72.73 °
Mo ×1 at 0.9084 0.1191 0.1063; neighbours 6 Br at 2.41–2.73 Å, 1 Mo at 2.85 Å
Mo ×1 at 0.0692 0.8753 0.8819; neighbours 5 Br at 2.37–2.66 Å, 1 Mo at 2.85 Å
Br ×1 at 0.2027 0.2299 0.0945; neighbours 1 Mo at 2.41 Å
Br ×1 at 0.7087 0.9197 0.0369; neighbours 2 Mo at 2.53–2.66 Å
Br ×1 at 0.6349 0.4068 0.0828; neighbours 1 Mo at 2.43 Å
Br ×1 at 0.8334 0.0584 0.4039; neighbours 1 Mo at 2.44 Å
Br ×1 at 0.9714 0.6563 0.7710; neighbours 1 Mo at 2.37 Å
Br ×1 at 0.3918 0.8512 0.7422; neighbours 1 Mo at 2.39 Å
Br ×1 at 0.1872 0.7787 0.1647; neighbours 2 Mo at 2.44–2.73 Å
Br ×1 at 0.9277 0.2067 0.7739; neighbours 2 Mo at 2.44–2.69 Å
N ×1 at 0.6423 0.6337 0.4153; neighbours 1 N at 1.10 Å
N ×1 at 0.3983 0.3377 0.6034; neighbours 1 N at 1.10 Å
N ×1 at 0.3207 0.3660 0.4867; neighbours 1 N at 1.10 Å
N ×1 at 0.8032 0.5606 0.4365; neighbours 1 N at 1.10 Å
Volume 205.6 Å³ per formula unit, formation energy -55 kcal/mol

### MoN2Br5O
Space group Pmn2_1 (No. 31), 36 atoms in the conventional cell
Cell: a = 11.297 Å, b = 16.910 Å, c = 5.319 Å
Mo ×2 at 0.5000 0.8007 0.7934; neighbours 1 O at 1.65 Å, 4 Br at 2.42–2.70 Å
Mo ×2 at 0.5000 0.3003 0.7102; neighbours 1 O at 1.65 Å, 4 Br at 2.41–2.71 Å
Br ×4 at 0.7050 0.8233 0.6764; neighbours 1 Mo at 2.43 Å
Br ×4 at 0.2965 0.3247 0.8213; neighbours 1 Mo at 2.41 Å
Br ×2 at 0.5000 0.6704 0.6035; neighbours 1 Mo at 2.42 Å
Br ×2 at 0.5000 0.1710 0.8989; neighbours 1 Mo at 2.41 Å
Br ×2 at 0.5000 0.9578 0.8816; neighbours 2 Br at 2.64–2.68 Å, 1 Mo at 2.70 Å
Br ×2 at 0.5000 0.4579 0.6165; neighbours 2 Br at 2.64–2.68 Å, 1 Mo at 2.71 Å
Br ×2 at 0.5000 0.9636 0.3784; neighbours 2 Br at 2.64–2.68 Å
Br ×2 at 0.5000 0.4627 0.1200; neighbours 2 Br at 2.64–2.68 Å
N ×4 at 0.2736 0.0623 0.6615
N ×4 at 0.7258 0.5621 0.8376
O ×2 at 0.5000 0.7803 0.0969; neighbours 1 Mo at 1.65 Å
O ×2 at 0.5000 0.2802 0.4062; neighbours 1 Mo at 1.65 Å
Volume 254.0 Å³ per formula unit, formation energy 135 kcal/mol

### NaMo6Br13
Space group P-1 (No. 2), 40 atoms in the conventional cell
Cell: a = 9.250 Å, b = 9.386 Å, c = 14.443 Å, α = 96.50 °, β = 101.26 °, γ = 115.46 °
Na ×2 at 0.0069 0.7597 0.2298; neighbours 6 Br at 2.78–3.39 Å
Mo ×2 at 0.4598 0.3134 0.4157; neighbours 5 Br at 2.58–2.71 Å, 4 Mo at 2.62–2.64 Å
Mo ×2 at 0.4464 0.0079 0.1178; neighbours 5 Br at 2.57–2.72 Å, 4 Mo at 2.62–2.65 Å
Mo ×2 at 0.3715 0.5427 0.4018; neighbours 5 Br at 2.59 Å, 4 Mo at 2.62–2.64 Å
Mo ×2 at 0.6890 0.6188 0.4614; neighbours 5 Br at 2.56–2.61 Å, 4 Mo at 2.63 Å
Mo ×2 at 0.3980 0.7752 0.9750; neighbours 5 Br at 2.58–2.61 Å, 4 Mo at 2.62–2.65 Å
Mo ×2 at 0.3003 0.9929 0.9386; neighbours 5 Br at 2.55–2.60 Å, 4 Mo at 2.62 Å
Br ×2 at 0.8508 0.2241 0.9698; neighbours 3 Mo at 2.58–2.60 Å, 1 Na at 3.39 Å
Br ×2 at 0.2282 0.6126 0.5250; neighbours 3 Mo at 2.59–2.61 Å
Br ×2 at 0.6155 0.9660 0.7059; neighbours 2 Mo at 2.71 Å, 1 Na at 3.19 Å
Br ×2 at 0.7407 0.5376 0.0649; neighbours 1 Mo at 2.59 Å, 1 Na at 2.87 Å
Br ×2 at 0.1489 0.2425 0.3620; neighbours 3 Mo at 2.56–2.59 Å
Br ×2 at 0.4023 0.1560 0.5520; neighbours 3 Mo at 2.59 Å
Br ×2 at 0.9754 0.0090 0.1405; neighbours 1 Mo at 2.57 Å, 1 Na at 2.89 Å
Br ×2 at 0.7464 0.2357 0.2015; neighbours 3 Mo at 2.60 Å
Br ×2 at 0.5259 0.4790 0.2840; neighbours 3 Mo at 2.57–2.60 Å
Br ×2 at 0.5421 0.7930 0.1524; neighbours 3 Mo at 2.59 Å
Br ×2 at 0.9581 0.7929 0.4136; neighbours 1 Mo at 2.60 Å, 1 Na at 2.78 Å
Br ×2 at 0.6522 0.7832 0.9230; neighbours 3 Mo at 2.55–2.58 Å
Br ×2 at 0.8135 0.4220 0.7448; neighbours 1 Mo at 2.60 Å, 1 Na at 2.85 Å
Volume 541.3 Å³ per formula unit, formation energy -392 kcal/mol

### Mo3Br6O
Space group P-1 (No. 2), 20 atoms in the conventional cell
Cell: a = 8.578 Å, b = 8.602 Å, c = 8.713 Å, α = 113.34 °, β = 114.82 °, γ = 98.63 °
Mo ×2 at 0.9224 0.1894 0.0969; neighbours 3 Mo at 2.51–2.80 Å, 5 Br at 2.53–2.62 Å
Mo ×2 at 0.1779 0.1001 0.2687; neighbours 3 Mo at 2.51–2.80 Å, 5 Br at 2.54–2.63 Å
Mo ×2 at 0.1956 0.1955 0.0031; neighbours 1 O at 1.70 Å, 4 Br at 2.56–2.67 Å, 2 Mo at 2.79 Å
Br ×2 at 0.7939 0.4274 0.2136; neighbours 1 Mo at 2.53 Å
Br ×2 at 0.4121 0.2089 0.6252; neighbours 1 Mo at 2.54 Å
Br ×2 at 0.8978 0.2361 0.8127; neighbours 3 Mo at 2.56–2.59 Å
Br ×2 at 0.4122 0.0563 0.1588; neighbours 3 Mo at 2.56–2.60 Å
Br ×2 at 0.2534 0.4353 0.3502; neighbours 3 Mo at 2.58–2.67 Å
Br ×2 at 0.0911 0.9110 0.6601; neighbours 3 Mo at 2.62–2.65 Å
O ×2 at 0.3528 0.3687 0.0333; neighbours 1 Mo at 1.70 Å
Volume 247.8 Å³ per formula unit, formation energy -139 kcal/mol

### MoBr3O
Space group P2_1/c (No. 14), 20 atoms in the conventional cell
Cell: a = 3.948 Å, b = 11.279 Å, c = 11.917 Å, β = 108.84 °
Mo ×4 at 0.2169 0.6201 0.1201; neighbours 2 O at 1.70–2.26 Å, 4 Br at 2.42–2.61 Å
Br ×4 at 0.3307 0.6097 0.3322; neighbours 1 Mo at 2.42 Å
Br ×4 at 0.8859 0.1677 0.8903; neighbours 1 Mo at 2.42 Å
Br ×4 at 0.1057 0.3917 0.1084; neighbours 2 Mo at 2.61 Å
O ×4 at 0.6392 0.6131 0.1131; neighbours 2 Mo at 1.70–2.26 Å
Volume 125.5 Å³ per formula unit, formation energy -111 kcal/mol

### TbMoBrO4
Space group P-1 (No. 2), 28 atoms in the conventional cell
Cell: a = 6.841 Å, b = 7.208 Å, c = 10.880 Å, α = 105.18 °, β = 106.97 °, γ = 93.12 °
Tb ×2 at 0.6429 0.1249 0.7309; neighbours 5 O at 2.29–2.62 Å, 3 Br at 2.88–2.91 Å
Tb ×2 at 0.3910 0.6534 0.7686; neighbours 7 O at 2.29–3.00 Å, 1 Br at 2.95 Å
Mo ×2 at 0.7336 0.8125 0.1330; neighbours 4 O at 1.74–1.79 Å
Mo ×2 at 0.7760 0.5976 0.6285; neighbours 4 O at 1.74–1.81 Å
Br ×2 at 0.2571 0.9814 0.5184; neighbours 2 Tb at 2.88–2.91 Å
Br ×2 at 0.1902 0.7096 0.9788; neighbours 2 Tb at 2.91–2.95 Å
O ×2 at 0.6736 0.7259 0.9591; neighbours 1 Mo at 1.74 Å, 1 Tb at 2.30 Å
O ×2 at 0.9999 0.8678 0.2073; neighbours 1 Mo at 1.74 Å, 1 Tb at 2.33 Å
O ×2 at 0.6207 0.6513 0.2023; neighbours 1 Mo at 1.79 Å, 2 Tb at 2.30–2.62 Å
O ×2 at 0.3973 0.9838 0.8234; neighbours 1 Mo at 1.79 Å, 2 Tb at 2.29–2.49 Å
O ×2 at 0.0420 0.6555 0.6713; neighbours 1 Mo at 1.74 Å, 1 Tb at 2.31 Å
O ×2 at 0.7163 0.4211 0.7022; neighbours 1 Mo at 1.76 Å, 2 Tb at 2.29–3.00 Å
O ×2 at 0.6734 0.5128 0.4528; neighbours 1 Mo at 1.75 Å, 1 Tb at 2.29 Å
O ×2 at 0.6556 0.7971 0.7007; neighbours 1 Mo at 1.81 Å, 2 Tb at 2.31–2.42 Å
Volume 122.6 Å³ per formula unit, formation energy -413 kcal/mol